## Crystal structures (computed, machine-learned potential, ±1.2 kcal/mol per atom)

Li4CrO4
Space group P-1 (No. 2), 18 atoms in the conventional cell
Cell: a = 5.109 Å, b = 5.147 Å, c = 7.603 Å, α = 70.81 °, β = 83.30 °, γ = 67.67 °
Li ×2 at 0.2587 0.2405 0.9950; neighbours 4 O at 1.96–2.10 Å
Li ×2 at 0.7826 0.3961 0.7911; neighbours 4 O at 1.93–1.96 Å
Li ×2 at 0.7476 0.9147 0.5826; neighbours 4 O at 1.95–2.07 Å
Li ×2 at 0.2403 0.4928 0.5611; neighbours 5 O at 1.94–2.27 Å
Cr ×2 at 0.2184 0.8398 0.7748; neighbours 4 O at 1.74–1.80 Å
O ×2 at 0.3390 0.8399 0.9801; neighbours 1 Cr at 1.74 Å, 3 Li at 1.95–1.98 Å
O ×2 at 0.9996 0.6316 0.8055; neighbours 1 Cr at 1.77 Å, 5 Li at 1.96–2.27 Å
O ×2 at 0.4838 0.6998 0.6170; neighbours 1 Cr at 1.80 Å, 5 Li at 1.96–2.07 Å
O ×2 at 0.0298 0.1971 0.6259; neighbours 1 Cr at 1.77 Å, 4 Li at 1.93–2.08 Å
Volume 87.3 Å³ per formula unit, formation energy −449 kcal/mol

LiAg2Au
Space group P4/mmm (No. 123), 4 atoms in the conventional cell
Cell: a = 3.982 Å, c = 4.012 Å
Li ×1 at 0.5000 0.5000 0.0000; neighbours 4 Au at 2.82 Å, 8 Ag at 2.83 Å
Ag ×2 at 0.0000 0.5000 0.5000; neighbours 4 Ag at 2.82 Å, 4 Li at 2.83 Å, 4 Au at 2.83 Å
Au ×1 at 0.0000 0.0000 0.0000; neighbours 4 Li at 2.82 Å, 8 Ag at 2.83 Å
Volume 63.6 Å³ per formula unit, formation energy −17 kcal/mol

NaMgTl2
Space group Fm-3m (No. 225), 16 atoms in the conventional cell
Cell: a = 7.276 Å
Na ×4 at 0.0000 0.0000 0.0000; neighbours 8 Tl at 3.15 Å, 6 Mg at 3.64 Å
Mg ×4 at 0.5000 0.5000 0.5000; neighbours 8 Tl at 3.15 Å, 6 Na at 3.64 Å
Tl ×8 at 0.2500 0.2500 0.2500; neighbours 4 Mg at 3.15 Å, 4 Na at 3.15 Å
Volume 96.3 Å³ per formula unit, formation energy −13 kcal/mol

MgCu2
Space group Fd-3m (No. 227), 24 atoms in the conventional cell, origin choice 2
Cell: a = 7.002 Å
Mg ×8 at 0.8750 0.8750 0.3750; neighbours 12 Cu at 2.90 Å, 4 Mg at 3.03 Å
Cu ×16 at 0.2500 0.5000 0.7500; neighbours 6 Cu at 2.48 Å, 6 Mg at 2.90 Å
Volume 42.9 Å³ per formula unit, formation energy −7 kcal/mol

Li7Co2O6
Space group P1 (No. 1), 15 atoms in the conventional cell
Cell: a = 5.253 Å, b = 5.490 Å, c = 5.540 Å, α = 60.34 °, β = 89.41 °, γ = 89.01 °
Li ×1 at 0.9065 0.2161 0.4069; neighbours 4 O at 1.94–2.22 Å
Li ×1 at 0.8268 0.8821 0.9837; neighbours 4 O at 1.93–1.99 Å
Li ×1 at 0.5708 0.9967 0.2954; neighbours 4 O at 1.90–2.38 Å
Li ×1 at 0.3752 0.9106 0.7045; neighbours 4 O at 1.87–2.27 Å
Li ×1 at 0.1791 0.1715 0.9814; neighbours 4 O at 1.84–1.98 Å
Li ×1 at 0.0490 0.7883 0.3968; neighbours 5 O at 1.96–2.25 Å
Li ×1 at 0.0440 0.5813 0.9121; neighbours 4 O at 1.92–2.17 Å
Co ×1 at 0.3838 0.4911 0.3111; neighbours 4 O at 1.90–2.16 Å
Co ×1 at 0.6359 0.4891 0.7234; neighbours 4 O at 1.80–1.94 Å
O ×1 at 0.8093 0.2221 0.0158; neighbours 1 Co at 1.80 Å, 5 Li at 1.90–2.22 Å
O ×1 at 0.7535 0.8471 0.6622; neighbours 6 Li at 1.93–2.25 Å, 1 Co at 1.93 Å
O ×1 at 0.7372 0.5643 0.3559; neighbours 2 Co at 1.94 Å, 4 Li at 1.98–2.38 Å
O ×1 at 0.2882 0.5232 0.6743; neighbours 2 Co at 1.84–2.16 Å, 4 Li at 1.93–2.27 Å
O ×1 at 0.2586 0.1583 0.3337; neighbours 1 Co at 1.90 Å, 5 Li at 1.91–2.20 Å
O ×1 at 0.2002 0.8128 0.0360; neighbours 5 Li at 1.84–2.09 Å, 1 Co at 1.92 Å
Volume 138.8 Å³ per formula unit, formation energy −617 kcal/mol

Eu11Zn6As12
Space group C2/m (No. 12), 58 atoms in the conventional cell
Cell: a = 30.178 Å, b = 4.300 Å, c = 11.704 Å, β = 109.69 °
Eu ×4 at 0.9831 0.0000 0.3218; neighbours 8 As at 3.09–3.63 Å, 4 Zn at 3.17–3.27 Å, 7 Eu at 3.78–4.30 Å
Eu ×4 at 0.8874 0.0000 0.4901; neighbours 6 As at 2.99–3.16 Å, 5 Zn at 3.11–3.82 Å, 7 Eu at 3.70–4.81 Å
Eu ×4 at 0.8737 0.0000 0.9793; neighbours 6 As at 3.03–3.26 Å, 2 Zn at 3.69 Å, 8 Eu at 3.71–4.43 Å
Eu ×4 at 0.8013 0.0000 0.6524; neighbours 6 As at 3.08–3.28 Å, 3 Zn at 3.36–3.62 Å, 7 Eu at 3.70–4.41 Å
Eu ×4 at 0.7179 0.0000 0.8662; neighbours 6 As at 3.00–3.56 Å, 3 Zn at 3.15–3.39 Å, 10 Eu at 3.75–4.81 Å
Eu ×2 at 0.5000 0.5000 0.0000; neighbours 6 As at 3.09–3.13 Å, 4 Zn at 3.40 Å, 6 Eu at 3.74–4.30 Å
Zn ×4 at 0.7817 0.0000 0.3298; neighbours 4 As at 2.53–2.93 Å, 6 Eu at 3.11–3.62 Å
Zn ×4 at 0.5988 0.0000 0.7499; neighbours 4 As at 2.52–2.76 Å, 7 Eu at 3.17–3.69 Å
Zn ×4 at 0.9531 0.5000 0.7653; neighbours 3 As at 2.45–2.65 Å, 6 Eu at 3.27–3.82 Å
As ×4 at 0.9139 0.0000 0.7633; neighbours 2 Zn at 2.45 Å, 5 Eu at 3.02–3.57 Å
As ×4 at 0.8553 0.0000 0.2186; neighbours 3 Zn at 2.52–2.93 Å, 5 Eu at 2.99–3.63 Å
As ×4 at 0.6928 0.0000 0.5465; neighbours 2 Zn at 2.56 Å, 6 Eu at 3.08–3.56 Å
As ×4 at 0.5454 0.0000 0.8793; neighbours 2 Zn at 2.56–2.65 Å, 6 Eu at 3.09–3.26 Å
As ×4 at 0.5418 0.0000 0.5091; neighbours 1 As at 2.46 Å, 1 Zn at 2.76 Å, 6 Eu at 3.03–3.18 Å
As ×4 at 0.7920 0.5000 0.8549; neighbours 1 Zn at 2.53 Å, 7 Eu at 3.14–3.38 Å
Volume 715.1 Å³ per formula unit, formation energy −742 kcal/mol